Polymorphs of BC5 (calculated, ±0.9 kcal/mol)

1) P-1, 36.5 Å³ per formula unit, energy above the lowest 7.9 kcal/mol; a = 4.369 Å, b = 4.491 Å, c = 4.500 Å, α = 61.2 °, β = 70.9 °, γ = 79.6 °
   B (0.181, 0.372, 0.235): 3 C at 1.58 Å
   C (0.685, 0.674, 0.112): 3 C at 1.52–1.61 Å, 1 B at 1.58 Å
   C (0.318, 0.677, 0.233): 3 C at 1.52–1.58 Å, 1 B at 1.59 Å
   C (0.803, 0.328, 0.406): 3 C at 1.51–1.61 Å, 1 B at 1.58 Å
   C (0.659, 0.055, 0.393): 3 C at 1.42–1.55 Å
   C (0.190, 0.000, 0.940): 4 C at 1.54–1.58 Å
2) P3m1, 35.6 Å³ per formula unit, energy above the lowest 4.8 kcal/mol; a = 2.535 Å, c = 6.403 Å
   B (0.000, 0.000, 0.010): 4 C at 1.60–1.63 Å
   C (0.000, 0.000, 0.260): 3 C at 1.55 Å, 1 B at 1.60 Å
   C (0.333, 0.667, 0.341): 4 C at 1.53–1.55 Å
   C (0.667, 0.333, 0.664): 4 C at 1.49–1.56 Å
   C (0.333, 0.667, 0.580): 4 C at 1.53–1.56 Å
   C (0.667, 0.333, 0.897): 1 C at 1.49 Å, 3 B at 1.63 Å
3) P-1, 55.0 Å³ per formula unit, energy above the lowest 35.4 kcal/mol; a = 3.794 Å, b = 4.916 Å, c = 6.287 Å, α = 90.7 °, β = 90.2 °, γ = 110.1 °
   B (0.301, 0.278, 0.250): 3 C at 1.50–1.55 Å
   C (0.055, 0.411, 0.750): 3 C at 1.43–1.48 Å
   C (0.325, 0.599, 0.250): 2 C at 1.43–1.45 Å, 1 B at 1.55 Å
   C (0.301, 0.719, 0.750): 2 C at 1.39–1.48 Å, 1 B at 1.50 Å
   C (0.282, 0.222, 0.750): 3 C at 1.41–1.47 Å
   C (0.887, 0.084, 0.250): 2 C at 1.39–1.41 Å, 1 B at 1.53 Å
4) Imm2, 35.7 Å³ per formula unit, energy above the lowest 4.3 kcal/mol; a = 2.478 Å, b = 7.697 Å, c = 3.743 Å
   B (0.000, 0.000, 0.019): 4 C at 1.60–1.70 Å
   C (0.000, 0.827, 0.784): 3 C at 1.54–1.55 Å, 1 B at 1.60 Å
   C (0.500, 0.831, 0.542): 4 C at 1.52–1.55 Å
   C (0.000, 0.500, 0.830): 2 C at 1.52 Å, 2 B at 1.70 Å
5) I-4m2, 35.6 Å³ per formula unit, energy above the lowest 0.0 kcal/mol; a = 2.501 Å, c = 11.390 Å
   B (0.500, 0.000, 0.750): 4 C at 1.65 Å
   C (0.000, 0.000, 0.844): 2 C at 1.52 Å, 2 B at 1.65 Å
   C (0.000, 0.000, 0.500): 4 C at 1.55 Å
   C (0.000, 0.500, 0.920): 4 C at 1.52–1.55 Å

Polymorphs of BC7 (±7 meV/atom)

1) P3m1, 46.8 Å³ per formula unit, relative energy 37 meV/atom; a = 2.523 Å, c = 8.497 Å
   B (0.000, 0.000, 0.324): 4 C at 1.60–1.63 Å
   C (0.000, 0.000, 0.513): 3 C at 1.55 Å, 1 B at 1.60 Å
   C (0.333, 0.667, 0.999): 4 C at 1.55 Å
   C (0.333, 0.667, 0.816): 4 C at 1.55 Å
   C (0.667, 0.333, 0.755): 4 C at 1.54 Å
   C (0.667, 0.333, 0.574): 4 C at 1.54 Å
   C (0.667, 0.333, 0.063): 4 C at 1.49–1.55 Å
   C (0.667, 0.333, 0.238): 1 C at 1.49 Å, 3 B at 1.63 Å

2) P-43m, 46.9 Å³ per formula unit, relative energy 88 meV/atom; a = 3.606 Å
   B (0.000, 0.000, 0.000): 4 C at 1.59 Å
   C (0.000, 0.500, 0.500): 4 C at 1.55 Å
   C (0.745, 0.745, 0.255): 3 C at 1.55 Å, 1 B at 1.59 Å

3) R3m, 46.8 Å³ per formula unit, relative energy 34 meV/atom; a = 2.524 Å, c = 25.454 Å
   B (0.000, 0.000, 0.198): 4 C at 1.60–1.63 Å
   C (0.000, 0.000, 0.089): 4 C at 1.53–1.55 Å
   C (0.000, 0.000, 0.261): 3 C at 1.55 Å, 1 B at 1.60 Å
   C (0.333, 0.667, 0.110): 4 C at 1.50–1.55 Å
   C (0.333, 0.667, 0.169): 1 C at 1.50 Å, 3 B at 1.63 Å
   C (0.333, 0.667, 0.281): 4 C at 1.54 Å
   C (0.667, 0.333, 0.009): 4 C at 1.54 Å
   C (0.000, 0.000, 0.029): 4 C at 1.53 Å

4) Pmm2, 46.9 Å³ per formula unit, relative energy 36 meV/atom; a = 2.490 Å, b = 5.101 Å, c = 3.693 Å
   B (0.500, 0.500, 0.338): 4 C at 1.58–1.68 Å
   C (0.500, 0.241, 0.102): 3 C at 1.54 Å, 1 B at 1.58 Å
   C (0.000, 0.500, 0.643): 2 C at 1.53 Å, 2 B at 1.68 Å
   C (0.000, 0.000, 0.598): 4 C at 1.53–1.57 Å
   C (0.500, 0.000, 0.355): 4 C at 1.53 Å
   C (0.000, 0.244, 0.858): 4 C at 1.53–1.57 Å

5) P-4m2, 46.9 Å³ per formula unit, relative energy 0 meV/atom; a = 2.504 Å, c = 7.472 Å
   B (0.500, 0.500, 0.500): 4 C at 1.65 Å
   C (0.500, 0.500, 0.000): 4 C at 1.53 Å
   C (0.500, 0.000, 0.119): 4 C at 1.53–1.55 Å
   C (0.500, 0.000, 0.643): 2 C at 1.52 Å, 2 B at 1.65 Å
   C (0.000, 0.000, 0.241): 4 C at 1.52–1.55 Å

Polymorphs of BCl (±1.3 kJ/mol)

A) P1, 43.4 Å³ per formula unit, relative energy 51.3 kJ/mol; a = 7.255 Å, b = 10.363 Å, c = 10.869 Å, α = 92.7 °, β = 101.3 °, γ = 101.8 °
   B: 1 to 5 B at 1.54–1.99 Å, 0 to 3 Cl at 1.65–1.99 Å
   Cl: 1 to 2 B at 1.65–1.99 Å
B) Pa-3, 38.4 Å³ per formula unit, relative energy 0.0 kJ/mol; a = 12.258 Å
   B: 1 Cl at 1.74 Å, 5 B at 1.81–1.83 Å
   Cl: 1 B at 1.74 Å
C) P2_12_12_1, 40.3 Å³ per formula unit, relative energy 19.9 kJ/mol; a = 7.770 Å, b = 12.549 Å, c = 13.234 Å
   B: 4 to 5 B at 1.70–2.01 Å, 1 Cl at 1.72–1.75 Å
   Cl: 1 B at 1.72–1.75 Å
D) P4_2/nmc, 41.8 Å³ per formula unit, relative energy 53.4 kJ/mol; a = 7.981 Å, c = 5.248 Å
   B: 3 B at 1.68 Å, 1 Cl at 1.72 Å
   Cl: 1 B at 1.72 Å

Polymorphs of BClO2F4 (±7 meV/atom)

A) Cc, 105.6 Å³ per formula unit, relative energy 2 meV/atom; a = 4.928 Å, b = 9.122 Å, c = 9.525 Å, β = 99.5 °
   B (0.021, 0.563, 0.485): 4 F at 1.38–1.41 Å
   Cl (0.398, 0.722, 0.250): 2 O at 1.40 Å
   O (0.125, 0.758, 0.194): 1 Cl at 1.40 Å
   O (0.532, 0.616, 0.180): 1 Cl at 1.40 Å
   F (0.274, 0.566, 0.435): 1 B at 1.40 Å
   F (0.573, 0.937, 0.135): 1 B at 1.41 Å
   F (0.872, 0.689, 0.440): 1 B at 1.39 Å
   F (0.376, 0.939, 0.436): 1 B at 1.38 Å

B) Cc, 104.3 Å³ per formula unit, relative energy 0 meV/atom; a = 5.330 Å, b = 8.420 Å, c = 9.401 Å, β = 98.4 °
   B (0.491, 0.071, 0.515): 4 F at 1.38–1.41 Å
   Cl (0.499, 0.425, 0.750): 2 O at 1.40 Å
   O (0.423, 0.709, 0.321): 1 Cl at 1.40 Å
   O (0.455, 0.576, 0.805): 1 Cl at 1.40 Å
   F (0.452, 0.072, 0.363): 1 B at 1.41 Å
   F (0.632, 0.935, 0.562): 1 B at 1.40 Å
   F (0.623, 0.205, 0.566): 1 B at 1.38 Å
   F (0.255, 0.934, 0.062): 1 B at 1.39 Å